# Mixtures of solids and their lowest-energy products at 0 K (calculated)

HBr + AlBr3: no products of lower energy found
YBr3 + 3 Rb ⟶ Y + 3 RbBr   -79 ± 3 kcal/mol
10 UTe3 + 30 Pd ⟶ 3 Pd9Te4 + UPd3 + 9 UTe2   -286 ± 40 kcal/mol
NiI2 + Pb ⟶ Ni + PbI2   -18 ± 1.8 kcal/mol
TcS2 + Pb: no products of lower energy found
NbCl5 + TmCl3: no products of lower energy found
Al2Se3 + Gd2Se3: no products of lower energy found
2 EuSe + P2Se5 ⟶ Se + 2 EuPSe3   -36 ± 10 kcal/mol
CuCl2 + 2 K ⟶ Cu + 2 KCl   -157 ± 2 kcal/mol
SnO2 + 2 K2O ⟶ K4SnO4   -59 ± 3 kcal/mol

# Median bond lengths in relaxed crystals

bond,neighbours,"average length, median (Å)","average length, middle 80% (Å)",crystals,example
H–Br,1,1.43,1.42–1.44,12,CoH6Br2

# MgH20N4Br4O4 polymorphs (±20 kJ/mol)

A) P1, 418.3 Å³ per formula unit, relative energy 6.2 kJ/mol; a = 7.231 Å, b = 7.841 Å, c = 8.067 Å, α = 87.8 °, β = 66.9 °, γ = 83.9 °
   Mg: 1 O at 1.99 Å, 3 Br at 2.45–2.50 Å
   H: 0 to 1 N at 1.02–1.09 Å, 0 to 1 O at 0.97–1.00 Å
   Br: 0 to 1 Mg at 2.45–2.50 Å
   N: 2 to 4 H at 1.02–1.09 Å, 0 to 1 N at 1.44 Å
   O: 2 H at 0.97–1.00 Å, 0 to 1 Mg at 1.99 Å
B) P-1, 363.6 Å³ per formula unit, relative energy 0.0 kJ/mol; a = 6.744 Å, b = 7.556 Å, c = 8.309 Å, α = 83.3 °, β = 70.2 °, γ = 65.9 °
   Mg: 2 N at 2.13 Å, 4 Br at 2.72 Å
   H: 0 to 1 N at 1.01–1.06 Å, 0 to 1 O at 0.97 Å
   Br: 1 Mg at 2.72 Å
   N: 3 H at 1.01–1.06 Å, 0 to 1 N at 1.43 Å, 0 to 1 Mg at 2.13 Å
   O: 2 H at 0.97 Å

# Mixtures of solids and their lowest-energy products at 0 K

2 HBr + Mn → H2 + MnBr2   -65 ± 6 kcal/mol
Li2Se + Ce: no products of lower energy found
Bi2S3 + 5 Ir2S3 → 8 IrS2 + 2 BiIrS   -2 ± 16 kcal/mol
15 Ho2Se3 + 6 Np2Se5 → 5 Ho6Se11 + 4 Np3Se5   -17 ± 30 kcal/mol
TcI4 + NdI3: no products of lower energy found
SbBr3 + TaBr5: no products of lower energy found
BaBr2 + KBr: no products of lower energy found
CoCl2 + HCl: no products of lower energy found
MnS + Pb: no products of lower energy found
TiSe2 + Li2Se: no products of lower energy found

HBr + DyBr3: no products of lower energy found

PtS2 + Ga2S3: no products of lower energy found

Tm2O3 + ZnO: no products of lower energy found

CeS2 + MgS: no products of lower energy found

Ho2Te3 + BaTe = BaHo2Te4
Formation energies (kJ/mol): Ho2Te3 -794.7; BaTe -405.5; BaHo2Te4 -1233.4.
ΔE = 1×(-1233.4) − 1×(-794.7) − 1×(-405.5) ≈ -33 ± 20 kJ/mol

PbBr2 + CrBr3: no products of lower energy found

BaI2 + 2 Cs = Ba + 2 CsI
Formation energies (kJ/mol): BaI2 -610; Cs 0; Ba 0; CsI -348.
ΔE = 1×(0) + 2×(-348) − 1×(-610) − 2×(0) = -86 ± 10 kJ/mol

CaS + US3: no products of lower energy found

Rh2O3 + Hg: no products of lower energy found

Ag2Te + TiTe2: no products of lower energy found

HBr + WBr4: no products of lower energy found
RuTe2 + 4 Na ⟶ Ru + 2 Na2Te   −517 ± 30 kJ/mol
4 BiBr3 + 3 Hf ⟶ 4 Bi + 3 HfBr4   −1083 ± 40 kJ/mol